## Relaxed crystal structures (computed, from a machine-learned potential, ±1.2 kcal/mol per atom)

NiNb4C2S4
Space group P2/m (No. 10), 11 atoms in the conventional cell
Cell: a = 5.700 Å, b = 3.299 Å, c = 8.617 Å, β = 102.67 °
Nb ×2 at 0.3724 0.5000 0.1373
Nb ×2 at 0.8846 0.0000 0.1363
Ni ×1 at 0.0000 0.0000 0.5000
C ×1 at 0.5000 0.0000 0.0000
C ×1 at 0.0000 0.5000 0.0000
S ×2 at 0.2257 0.5000 0.6667
S ×2 at 0.7191 0.0000 0.6658
Volume 158.1 Å³ per formula unit, formation energy -243 kcal/mol

Ti2Nb2Ni2C
Space group I-4m2 (No. 119), 56 atoms in the conventional cell
Cell: a = 8.161 Å, c = 11.452 Å
Ti ×8 at 0.7455 0.5000 0.8682
Ti ×8 at 0.1875 0.8125 0.0000
Nb ×4 at 0.0000 0.0000 0.1794
Nb ×8 at 0.3180 0.1820 0.7500
Nb ×4 at 0.5000 0.0000 0.5630
Ni ×8 at 0.8401 0.0000 0.5758
Ni ×8 at 0.1641 0.5000 0.6607
C ×8 at 0.2500 0.0000 0.8791
Volume 95.3 Å³ per formula unit, formation energy -77 kcal/mol